Crystal structures (calculated, from a machine-learned potential, ±0.04 eV/atom)

Na6US4O20
Space group P1 (No. 1), 62 atoms in the conventional cell
Cell: a = 5.520 Å, b = 11.162 Å, c = 13.772 Å, α = 84.29 °, β = 89.16 °, γ = 82.95 °
Na: neighbours 6 to 8 O at 2.29–2.91 Å
U: neighbours 7 O at 1.78–2.48 Å
S: neighbours 4 O at 1.45–1.52 Å
O: neighbours 0 to 1 U at 1.78–2.48 Å, 1 to 4 Na at 2.29–2.91 Å, 0 to 1 S at 1.45–1.52 Å, 0 to 1 O at 1.20 Å
Volume 419.0 Å³ per formula unit, formation energy -1.954 eV/atom

---

AgFeS2
Space group R3m (No. 160), 12 atoms in the conventional cell
Cell: a = 3.378 Å, c = 20.168 Å
Fe ×3 at 0.6667 0.3333 0.3333
Ag ×3 at 0.6667 0.3333 0.1783
S ×3 at 0.6667 0.3333 0.0590
S ×3 at 0.0000 0.0000 0.2704
Volume 66.4 Å³ per formula unit, formation energy -0.257 eV/atom
Same arrangement of atoms: AgCrS2, AgTiSe2, AgFeO2

---

Crystal structures (±1.2 kcal/mol per atom)

### CdBi3
Space group I4/mmm (No. 139), 8 atoms in the conventional cell
Cell: a = 5.305 Å, c = 8.206 Å
Cd ×2 at 0.5000 0.5000 0.5000; neighbours 8 Bi at 3.35 Å
Bi ×4 at 0.5000 0.0000 0.7500; neighbours 4 Cd at 3.35 Å, 4 Bi at 3.35 Å
Bi ×2 at 0.0000 0.0000 0.5000; neighbours 8 Bi at 3.35 Å
Volume 115.5 Å³ per formula unit, formation energy 12 kcal/mol

### NiAlO3
Space group Pnma (No. 62), 20 atoms in the conventional cell
Cell: a = 4.834 Å, b = 7.840 Å, c = 4.557 Å
Al ×4 at 0.4342 0.2500 0.5316; neighbours 6 O at 1.83–2.06 Å
Ni ×4 at 0.0000 0.0000 0.5000; neighbours 6 O at 1.85–2.16 Å
O ×8 at 0.7968 0.9051 0.1981; neighbours 2 Ni at 1.85 Å, 2 Al at 1.94–2.06 Å
O ×4 at 0.9033 0.7500 0.6682; neighbours 2 Al at 1.83–1.87 Å, 2 Ni at 2.16 Å
Volume 43.2 Å³ per formula unit, formation energy -238 kcal/mol

### La2Au5F21
Space group P4_12_12 (No. 92), 112 atoms in the conventional cell
Cell: a = 8.360 Å, c = 25.864 Å
La ×8 at 0.0710 0.4530 0.5018; neighbours 9 F at 2.31–2.54 Å
Au ×8 at 0.1994 0.8241 0.8892; neighbours 4 F at 1.91 Å
Au ×4 at 0.5664 0.5664 0.5000; neighbours 4 F at 1.91 Å
Au ×8 at 0.6383 0.6005 0.6540; neighbours 4 F at 1.89–1.93 Å
F ×8 at 0.5826 0.3190 0.8863; neighbours 1 Au at 1.89 Å
F ×8 at 0.7217 0.0864 0.0556; neighbours 1 Au at 1.92 Å, 1 La at 2.46 Å
F ×8 at 0.9716 0.8484 0.1430; neighbours 1 Au at 1.90 Å
F ×8 at 0.3044 0.9581 0.0483; neighbours 1 Au at 1.92 Å, 1 La at 2.42 Å
F ×8 at 0.2948 0.9344 0.2491; neighbours 1 Au at 1.91 Å, 1 La at 2.49 Å
F ×8 at 0.2025 0.4197 0.5895; neighbours 1 Au at 1.92 Å, 1 La at 2.54 Å
F ×8 at 0.4504 0.1879 0.6891; neighbours 1 Au at 1.92 Å, 1 La at 2.49 Å
F ×8 at 0.3373 0.5696 0.5009; neighbours 1 Au at 1.92 Å, 1 La at 2.43 Å
F ×8 at 0.1874 0.4320 0.4145; neighbours 1 Au at 1.91 Å, 1 La at 2.47 Å
F ×4 at 0.2208 0.2208 0.5000; neighbours 2 La at 2.31 Å
F ×8 at 0.9102 0.2850 0.5540; neighbours 1 Au at 1.93 Å, 1 La at 2.37 Å
Volume 451.9 Å³ per formula unit, formation energy -1292 kcal/mol

### Ba2MgDyNbO6
Space group R3m (No. 160), 33 atoms in the conventional cell
Cell: a = 5.840 Å, c = 17.710 Å
Ba ×3 at 0.6667 0.3333 0.0326; neighbours 9 O at 2.52–3.01 Å
Ba ×3 at 0.0000 0.0000 0.2774; neighbours 9 O at 2.86–2.93 Å
Dy ×3 at 0.3333 0.6667 0.1624; neighbours 6 O at 2.32–2.54 Å
Mg ×3 at 0.6667 0.3333 0.2016; neighbours 3 O at 1.95 Å
Nb ×3 at 0.0000 0.0000 0.0187; neighbours 6 O at 1.93–2.22 Å
O ×9 at 0.9829 0.4915 0.2650; neighbours 1 Mg at 1.95 Å, 1 Nb at 2.22 Å, 3 Ba at 2.52–2.93 Å, 1 Dy at 2.54 Å
O ×9 at 0.1644 0.8356 0.0737; neighbours 1 Nb at 1.93 Å, 1 Dy at 2.32 Å, 3 Ba at 2.86–3.01 Å
Volume 174.4 Å³ per formula unit, formation energy -706 kcal/mol

### La4N2Se3
Space group C2/c (No. 15), 36 atoms in the conventional cell
Cell: a = 13.293 Å, b = 10.313 Å, c = 6.548 Å, β = 90.28 °
La ×8 at 0.3748 0.1811 0.5304; neighbours 2 N at 2.36–2.39 Å, 5 Se at 3.17–3.34 Å
La ×8 at 0.8359 0.0794 0.5721; neighbours 2 N at 2.36–2.40 Å, 4 Se at 3.05–3.07 Å
Se ×4 at 0.5000 0.4025 0.7500; neighbours 6 La at 3.05–3.17 Å
Se ×8 at 0.3847 0.8698 0.5344; neighbours 6 La at 3.06–3.34 Å
N ×8 at 0.2053 0.1247 0.5846; neighbours 4 La at 2.36–2.40 Å
Volume 224.4 Å³ per formula unit, formation energy -421 kcal/mol

### Fe2H13C6NCl2O11
Space group Cc (No. 9), 140 atoms in the conventional cell
Cell: a = 9.083 Å, b = 14.614 Å, c = 12.512 Å, β = 108.71 °
Fe ×4 at 0.1321 0.2084 0.8347; neighbours 5 O at 1.93–2.12 Å, 1 Cl at 2.26 Å
Fe ×4 at 0.0318 0.0494 0.6108; neighbours 5 O at 1.92–2.11 Å, 1 Cl at 2.26 Å
H ×4 at 0.7228 0.6742 0.6752; neighbours 1 O at 0.99 Å
H ×4 at 0.1921 0.6319 0.6802; neighbours 1 N at 1.03 Å
H ×4 at 0.1835 0.6702 0.8023; neighbours 1 N at 1.03 Å
H ×4 at 0.0228 0.6670 0.6919; neighbours 1 N at 1.03 Å
H ×4 at 0.8140 0.6931 0.3540; neighbours 1 O at 0.97 Å
H ×4 at 0.1674 0.1737 0.3886; neighbours 1 O at 0.97 Å
H ×4 at 0.8672 0.7982 0.6497; neighbours 1 O at 0.97 Å
H ×4 at 0.8208 0.7368 0.5409; neighbours 1 O at 0.98 Å
H ×4 at 0.2061 0.5016 0.7847; neighbours 1 C at 1.09 Å
H ×4 at 0.0168 0.5057 0.6857; neighbours 1 C at 1.09 Å
H ×4 at 0.0083 0.4669 0.8786; neighbours 1 C at 1.09 Å
H ×4 at 0.9140 0.5716 0.8319; neighbours 1 C at 1.09 Å
H ×4 at 0.1037 0.5707 0.9314; neighbours 1 C at 1.09 Å
C ×4 at 0.6715 0.5653 0.9935; neighbours 2 O at 1.24 Å, 1 C at 1.53 Å
C ×4 at 0.9964 0.0815 0.9411; neighbours 2 O at 1.24 Å, 1 C at 1.53 Å
C ×4 at 0.8897 0.8186 0.9421; neighbours 2 O at 1.25 Å, 1 C at 1.53 Å
C ×4 at 0.2779 0.3331 0.0097; neighbours 2 O at 1.24–1.26 Å, 1 C at 1.53 Å
C ×4 at 0.0950 0.5371 0.7617; neighbours 2 H at 1.09 Å, 1 N at 1.49 Å, 1 C at 1.51 Å
C ×4 at 0.0260 0.5372 0.8567; neighbours 3 H at 1.09 Å, 1 C at 1.51 Å
N ×4 at 0.1247 0.6327 0.7322; neighbours 3 H at 1.03 Å, 1 C at 1.49 Å
Cl ×4 at 0.9657 0.3125 0.7260; neighbours 1 Fe at 2.26 Å
Cl ×4 at 0.0073 0.9459 0.7383; neighbours 1 Fe at 2.26 Å
O ×4 at 0.6602 0.6382 0.7117; neighbours 1 H at 0.99 Å, 2 Fe at 1.92 Å
O ×4 at 0.7565 0.6121 0.9545; neighbours 1 C at 1.24 Å, 1 Fe at 2.10 Å
O ×4 at 0.9556 0.1400 0.8634; neighbours 1 C at 1.26 Å, 1 Fe at 2.02 Å
O ×4 at 0.7117 0.5064 0.0707; neighbours 1 C at 1.26 Å, 1 Fe at 2.03 Å
O ×4 at 0.4085 0.5363 0.9795; neighbours 1 C at 1.24 Å, 1 Fe at 2.08 Å
O ×4 at 0.0174 0.8587 0.9773; neighbours 1 C at 1.25 Å, 1 Fe at 2.11 Å
O ×4 at 0.3211 0.3888 0.0907; neighbours 1 C at 1.26 Å, 1 Fe at 2.06 Å
O ×4 at 0.1537 0.2894 0.9791; neighbours 1 C at 1.24 Å, 1 Fe at 2.12 Å
O ×4 at 0.8428 0.7680 0.8570; neighbours 1 C at 1.25 Å, 1 Fe at 2.04 Å
O ×4 at 0.7486 0.7183 0.3945; neighbours 2 H at 0.97 Å
O ×4 at 0.8495 0.7357 0.6234; neighbours 2 H at 0.97 Å
Volume 393.3 Å³ per formula unit, formation energy -781 kcal/mol